# Crystal structures (computed, ±0.05 eV per atom)

### V2F7
Space group P2_1 (No. 4), 36 atoms in the conventional cell
Cell: a = 7.626 Å, b = 4.635 Å, c = 13.975 Å, β = 96.17 °
V ×2 at 0.1846 0.2638 0.5114
V ×2 at 0.1686 0.7726 0.0391
V ×2 at 0.3083 0.7696 0.7047
V ×2 at 0.4223 0.2695 0.8979
F ×2 at 0.0244 0.9972 0.9481
F ×2 at 0.1799 0.4811 0.4142
F ×2 at 0.9757 0.4855 0.5472
F ×2 at 0.1342 0.9840 0.1392
F ×2 at 0.1227 0.5930 0.7326
F ×2 at 0.3636 0.0476 0.4976
F ×2 at 0.2458 0.5100 0.9362
F ×2 at 0.1664 0.0493 0.6306
F ×2 at 0.2882 0.0084 0.8192
F ×2 at 0.3651 0.5655 0.1124
F ×2 at 0.3984 0.0077 0.0149
F ×2 at 0.5032 0.4581 0.3123
F ×2 at 0.3249 0.5300 0.5948
F ×2 at 0.5504 0.0087 0.2127
Volume 122.8 Å³ per formula unit, formation energy −26.37 eV per formula unit

### Li3MnB4O9
Space group P2_1 (No. 4), 34 atoms in the conventional cell
Cell: a = 5.634 Å, b = 8.396 Å, c = 6.673 Å, β = 102.62 °
Li ×2 at 0.7741 0.4555 0.8491
Li ×2 at 0.7715 0.0809 0.8309
Li ×2 at 0.5732 0.7671 0.4981
Mn ×2 at 0.7333 0.7596 0.1039
B ×2 at 0.9871 0.7384 0.7708
B ×2 at 0.8789 0.2557 0.5398
B ×2 at 0.7108 0.0424 0.3031
B ×2 at 0.7304 0.4533 0.2632
O ×2 at 0.8980 0.3964 0.1535
O ×2 at 0.8297 0.1090 0.1629
O ×2 at 0.9145 0.7429 0.5509
O ×2 at 0.9379 0.2736 0.7610
O ×2 at 0.7152 0.3868 0.4463
O ×2 at 0.7225 0.1085 0.4926
O ×2 at 0.7751 0.7026 0.8521
O ×2 at 0.5786 0.9052 0.2488
O ×2 at 0.5738 0.5721 0.1824
Volume 154.0 Å³ per formula unit, formation energy −43.04 eV per formula unit

### EuYO2
Space group R-3m (No. 166), 12 atoms in the conventional cell
Cell: a = 3.444 Å, c = 17.528 Å
Eu ×3 at 0.3333 0.6667 0.6667
Y ×3 at 0.6667 0.3333 0.8333
O ×6 at 0.3333 0.6667 0.9016
Volume 60.0 Å³ per formula unit, formation energy −12.60 eV per formula unit
Same arrangement of atoms: Ba2NF, LiVS2, NaLuO2

### Hf3Hg
Space group I4/mmm (No. 139), 8 atoms in the conventional cell
Cell: a = 4.277 Å, c = 9.146 Å
Hf ×4 at 0.0000 0.5000 0.2500
Hf ×2 at 0.5000 0.5000 0.0000
Hg ×2 at 0.5000 0.5000 0.5000
Volume 83.7 Å³ per formula unit, formation energy −0.51 eV per formula unit

### Tb5Tl3
Space group I4/mcm (No. 140), 32 atoms in the conventional cell
Cell: a = 12.128 Å, c = 6.041 Å
Tb ×16 at 0.7191 0.5825 0.5000
Tb ×4 at 0.0000 0.5000 0.2500
Tl ×8 at 0.1616 0.6616 0.5000
Tl ×4 at 0.5000 0.5000 0.2500
Volume 222.1 Å³ per formula unit, formation energy −3.95 eV per formula unit
Same arrangement of atoms: V5Ge3, Pr5Tl3, Mo5Si3, Cr5Ge3

### Cs3U2PO10
Space group C2/c (No. 15), 64 atoms in the conventional cell
Cell: a = 13.554 Å, b = 8.081 Å, c = 12.329 Å, β = 114.59 °
Cs ×8 at 0.2980 0.2086 0.6829
Cs ×4 at 0.5000 0.0000 0.5000
U ×4 at 0.2500 0.7500 0.5000
U ×4 at 0.5000 0.5000 0.5000
P ×4 at 0.0000 0.2416 0.7500
O ×8 at 0.6487 0.3612 0.5736
O ×8 at 0.7444 0.0556 0.5756
O ×8 at 0.4060 0.8510 0.6655
O ×8 at 0.4307 0.3329 0.5447
O ×8 at 0.5430 0.6360 0.6758
Volume 307.0 Å³ per formula unit, formation energy −47.36 eV per formula unit

### Zr3Pt
Space group Pm-3m (No. 221), 4 atoms in the conventional cell
Cell: a = 4.301 Å
Zr ×3 at 0.5000 0.0000 0.0000
Pt ×1 at 0.5000 0.5000 0.5000
Volume 79.5 Å³ per formula unit, formation energy −1.60 eV per formula unit
Same arrangement of atoms: Nd3Hf, Ti3Ni, Pr3Ti, U3In

### Pr4Se3O4
Space group Amm2 (No. 38), 22 atoms in the conventional cell
Cell: a = 8.442 Å, b = 3.987 Å, c = 12.798 Å
Pr ×2 at 0.0000 0.5000 0.4991
Pr ×2 at 0.5000 0.0000 0.0182
Pr ×4 at 0.2362 0.5000 0.1854
Se ×4 at 0.3541 0.0000 0.3571
Se ×2 at 0.0000 0.0000 0.3106
O ×4 at 0.2442 0.0000 0.0883
O ×2 at 0.0000 0.5000 0.0871
O ×2 at 0.5000 0.5000 0.1180
Volume 215.4 Å³ per formula unit, formation energy −34.09 eV per formula unit

---

# Crystal structure (±3 kJ/mol per atom)

Li4MnP6O18
Space group C2/c (No. 15), 116 atoms in the conventional cell
Cell: a = 12.421 Å, b = 8.124 Å, c = 12.816 Å, β = 95.26 °
Li ×8 at 0.8421 0.1854 0.0692; neighbours 5 O at 1.94–2.30 Å
Li ×8 at 0.2195 0.5904 0.4845; neighbours 4 O at 1.88–2.09 Å
Mn ×4 at 0.0000 0.3089 0.2500; neighbours 6 O at 2.15–2.19 Å
P ×8 at 0.4202 0.4719 0.3754; neighbours 4 O at 1.48–1.61 Å
P ×8 at 0.2715 0.2942 0.2307; neighbours 4 O at 1.48–1.60 Å
P ×8 at 0.0840 0.6267 0.1196; neighbours 4 O at 1.47–1.61 Å
O ×8 at 0.3475 0.4473 0.2660; neighbours 2 P at 1.60 Å
O ×8 at 0.3494 0.4820 0.4617; neighbours 1 P at 1.48 Å, 2 Li at 1.88–1.94 Å
O ×8 at 0.2550 0.2881 0.1152; neighbours 1 P at 1.48 Å, 2 Li at 1.96–2.09 Å
O ×8 at 0.1612 0.6261 0.0368; neighbours 1 P at 1.49 Å, 3 Li at 2.04–2.30 Å
O ×8 at 0.1750 0.2940 0.2922; neighbours 1 P at 1.49 Å, 1 Li at 2.01 Å, 1 Mn at 2.19 Å
O ×8 at 0.1522 0.6440 0.2315; neighbours 2 P at 1.59 Å
O ×8 at 0.0180 0.7972 0.1149; neighbours 2 P at 1.61 Å
O ×8 at 0.0016 0.1059 0.1381; neighbours 1 P at 1.48 Å, 1 Mn at 2.19 Å, 1 Li at 2.19 Å
O ×8 at 0.0086 0.4880 0.1278; neighbours 1 P at 1.47 Å, 1 Mn at 2.15 Å
Volume 321.9 Å³ per formula unit, formation energy -7077 kJ/mol